## Relaxed crystal structures (calculated, from a machine-learned potential, ±0.05 eV per atom)

Ti9Ru18Co2B8
Space group P4/mbm (No. 127), 74 atoms in the conventional cell
Cell: a = 17.463 Å, c = 2.969 Å
Ti ×4 at 0.8027 0.3027 0.5000; neighbours 10 Ru at 2.65–3.22 Å, 4 B at 2.67–2.86 Å, 3 Ti at 2.97–3.24 Å
Ti ×2 at 0.5000 0.5000 0.5000; neighbours 8 Ru at 2.57 Å, 6 Ti at 2.97–3.35 Å
Ti ×8 at 0.6883 0.5360 0.5000; neighbours 3 B at 2.63–2.88 Å, 10 Ru at 2.77–2.91 Å, 4 Ti at 2.97–3.40 Å
Ti ×4 at 0.8285 0.6715 0.5000; neighbours 8 Ru at 2.54–2.56 Å, 5 Ti at 2.97–3.40 Å, 1 Co at 3.05 Å
Co ×4 at 0.9519 0.5481 0.5000; neighbours 3 Co at 2.38–2.97 Å, 2 B at 2.50 Å, 8 Ru at 2.59–2.77 Å, 1 Ti at 3.05 Å
B ×8 at 0.6705 0.3794 0.5000; neighbours 6 Ru at 2.14–2.21 Å, 3 Ti at 2.63–2.75 Å
B ×8 at 0.8365 0.4630 0.5000; neighbours 6 Ru at 2.15–2.20 Å, 1 Co at 2.50 Å, 2 Ti at 2.86–2.88 Å
Ru ×8 at 0.7552 0.4193 0.0000; neighbours 4 B at 2.19–2.21 Å, 4 Ti at 2.65–2.78 Å, 6 Ru at 2.66–2.97 Å
Ru ×4 at 0.9185 0.4185 0.0000; neighbours 4 B at 2.20 Å, 4 Co at 2.77 Å, 6 Ru at 2.79–2.97 Å, 2 Ti at 3.22 Å
Ru ×8 at 0.8304 0.5519 0.0000; neighbours 2 B at 2.15 Å, 4 Ti at 2.56–2.91 Å, 2 Co at 2.59 Å, 6 Ru at 2.66–2.97 Å
Ru ×8 at 0.6683 0.2894 0.0000; neighbours 2 B at 2.16 Å, 6 Ti at 2.54–2.79 Å, 6 Ru at 2.73–2.99 Å
Ru ×8 at 0.5985 0.4312 0.0000; neighbours 2 B at 2.14 Å, 6 Ti at 2.57–2.83 Å, 6 Ru at 2.74–2.97 Å
Volume 452.7 Å³ per formula unit, formation energy -18.86 eV per formula unit
Same arrangement of atoms: Ti9Fe2Ru18B8, Ti9Ru18Cu2B8, Ti9Ru18Ni2B8, Ti9Mn2Ru18B8

Co21B6Sb2
Space group Fm-3m (No. 225), 116 atoms in the conventional cell
Cell: a = 10.528 Å
Co ×4 at 0.0000 0.5000 0.0000; neighbours 12 Co at 2.50 Å
Co ×32 at 0.3837 0.8837 0.6163; neighbours 3 B at 2.07 Å, 1 Sb at 2.44 Å, 9 Co at 2.45–2.64 Å
Co ×48 at 0.6679 0.1679 0.0000; neighbours 2 B at 2.11 Å, 10 Co at 2.45–2.64 Å, 2 Sb at 2.90 Å
B ×24 at 0.5000 0.0000 0.7234; neighbours 8 Co at 2.07–2.11 Å
Sb ×8 at 0.7500 0.2500 0.7500; neighbours 16 Co at 2.44–2.90 Å
Volume 291.7 Å³ per formula unit, formation energy -4.83 eV per formula unit
Same arrangement of atoms: V2Co21B6, Ca2Ni21B6, Cr21Fe2C6, Ni21Ga2B6

Co22B6Sb
Space group Fm-3m (No. 225), 116 atoms in the conventional cell
Cell: a = 10.487 Å
Co ×8 at 0.7500 0.2500 0.7500; neighbours 16 Co at 2.37–2.86 Å
Co ×32 at 0.3806 0.8806 0.6194; neighbours 3 B at 2.06 Å, 10 Co at 2.37–2.58 Å
Co ×48 at 0.6727 0.1727 0.0000; neighbours 2 B at 2.13 Å, 11 Co at 2.29–2.86 Å, 1 Sb at 2.56 Å
B ×24 at 0.5000 0.0000 0.7200; neighbours 8 Co at 2.06–2.13 Å
Sb ×4 at 0.5000 0.0000 0.0000; neighbours 12 Co at 2.56 Å
Volume 288.3 Å³ per formula unit, formation energy -2.49 eV per formula unit
Same arrangement of atoms: Ni22InB6, Cr22WC6, Cr22MoC6

ScCo3B2
Space group P6/mmm (No. 191), 6 atoms in the conventional cell
Cell: a = 4.895 Å, c = 2.967 Å
Sc ×1 at 0.0000 0.0000 0.0000; neighbours 6 B at 2.83 Å, 12 Co at 2.86 Å, 2 Sc at 2.97 Å
Co ×3 at 0.5000 0.0000 0.5000; neighbours 4 B at 2.05 Å, 6 Co at 2.45–2.97 Å, 4 Sc at 2.86 Å
B ×2 at 0.3333 0.6667 0.0000; neighbours 6 Co at 2.05 Å, 3 Sc at 2.83 Å
Volume 61.6 Å³ per formula unit, formation energy -3.01 eV per formula unit
Same arrangement of atoms: GdRh3B2, SmCo3B2, ThRu3Si2, SmRu3Si2

Co19B4Si8
Space group C2 (No. 5), 62 atoms in the conventional cell
Cell: a = 9.548 Å, b = 8.558 Å, c = 8.469 Å, β = 116.34 °
Co ×4 at 0.9251 0.2020 0.5901; neighbours 2 B at 2.13 Å, 4 Si at 2.30–2.46 Å, 8 Co at 2.48–2.73 Å
Co ×4 at 0.9219 0.2053 0.0849; neighbours 2 B at 2.14–2.16 Å, 4 Si at 2.27–2.74 Å, 9 Co at 2.48–2.94 Å
Co ×4 at 0.0781 0.7943 0.1623; neighbours 2 B at 2.14–2.16 Å, 4 Si at 2.29–2.73 Å, 9 Co at 2.48–2.94 Å
Co ×4 at 0.0753 0.7980 0.6656; neighbours 2 B at 2.12–2.15 Å, 4 Si at 2.29–2.45 Å, 8 Co at 2.48–2.74 Å
Co ×4 at 0.7019 0.5750 0.2235; neighbours 2 B at 2.12–2.14 Å, 4 Si at 2.29–2.45 Å, 8 Co at 2.47–2.74 Å
Co ×4 at 0.7056 0.5786 0.7297; neighbours 2 B at 2.15 Å, 4 Si at 2.29–2.74 Å, 9 Co at 2.49–2.93 Å
Co ×4 at 0.2981 0.4250 0.5214; neighbours 2 B at 2.12–2.17 Å, 4 Si at 2.30–2.45 Å, 8 Co at 2.49–2.73 Å
Co ×4 at 0.2945 0.4221 0.0224; neighbours 2 B at 2.13–2.15 Å, 4 Si at 2.28–2.73 Å, 9 Co at 2.47–2.94 Å
Co ×2 at 0.0000 0.5000 0.0000; neighbours 4 Si at 2.25 Å, 10 Co at 2.40–2.81 Å
Co ×4 at 0.0009 0.4996 0.2838; neighbours 4 Si at 2.20–2.32 Å, 9 Co at 2.40–2.94 Å
Si ×4 at 0.8398 0.6601 0.0541; neighbours 10 Co at 2.25–2.56 Å
Si ×4 at 0.8392 0.6610 0.5152; neighbours 9 Co at 2.20–2.74 Å
Si ×4 at 0.1602 0.3399 0.6747; neighbours 9 Co at 2.20–2.74 Å
Si ×4 at 0.1609 0.3392 0.2136; neighbours 10 Co at 2.25–2.57 Å
B ×2 at 0.0000 0.9984 0.0000; neighbours 8 Co at 2.12–2.16 Å
B ×2 at 0.0000 0.0015 0.5000; neighbours 8 Co at 2.12–2.16 Å
B ×4 at 0.4977 0.5000 0.2456; neighbours 8 Co at 2.12–2.17 Å
Volume 310.1 Å³ per formula unit, formation energy -11.59 eV per formula unit

Sm3Co29B10Si4
Space group P4/nmm (No. 129), 92 atoms in the conventional cell, origin choice 2
Cell: a = 11.134 Å, c = 7.812 Å
Sm ×4 at 0.0000 0.0000 0.0000; neighbours 16 Co at 2.89–3.31 Å, 4 Si at 3.20 Å, 4 B at 3.46 Å
Sm ×2 at 0.7500 0.2500 0.5000; neighbours 16 Co at 2.95–3.27 Å, 4 Si at 3.24 Å, 4 B at 3.30 Å
Co ×16 at 0.0882 0.9248 0.3361; neighbours 3 B at 2.05–2.11 Å, 1 Si at 2.33 Å, 7 Co at 2.48–2.65 Å, 2 Sm at 2.93–2.95 Å
Co ×8 at 0.0225 0.2500 0.5260; neighbours 3 B at 2.08–2.12 Å, 9 Co at 2.50–2.58 Å, 1 Si at 2.55 Å, 1 Sm at 3.04 Å
Co ×8 at 0.5855 0.7500 0.9726; neighbours 3 B at 2.06–2.11 Å, 1 Si at 2.34 Å, 7 Co at 2.53–2.59 Å, 2 Sm at 2.95 Å
Co ×8 at 0.6346 0.6346 0.2510; neighbours 2 B at 2.13 Å, 9 Co at 2.48–2.65 Å, 2 Si at 2.68 Å, 1 Sm at 2.89 Å
Co ×8 at 0.6402 0.6402 0.6996; neighbours 4 B at 2.05–2.10 Å, 9 Co at 2.45–2.53 Å, 1 Sm at 3.22 Å
Co ×8 at 0.3603 0.7500 0.8880; neighbours 1 B at 1.90 Å, 3 Si at 2.37–2.41 Å, 6 Co at 2.46–2.61 Å, 3 Sm at 3.27–3.31 Å
Co ×2 at 0.2500 0.2500 0.5333; neighbours 12 Co at 2.48–2.53 Å
Si ×8 at 0.2500 0.9305 0.8250; neighbours 9 Co at 2.33–2.68 Å, 3 Sm at 3.20–3.24 Å
B ×8 at 0.4362 0.4362 0.5164; neighbours 8 Co at 2.05–2.13 Å
B ×8 at 0.2500 0.5051 0.2623; neighbours 7 Co at 1.90–2.09 Å, 3 Sm at 3.30–3.46 Å
B ×2 at 0.2500 0.2500 0.1472; neighbours 1 B at 1.98 Å, 8 Co at 2.06–2.10 Å
B ×2 at 0.2500 0.2500 0.8933; neighbours 1 B at 1.98 Å, 8 Co at 2.11–2.14 Å
Volume 484.3 Å³ per formula unit, formation energy -17.09 eV per formula unit
Same arrangement of atoms: Tb3Co29B10Si4, Nd3Co29B10Si4, Pr3Co29B10Si4, La3Co29B10Si4